# Relaxed crystal structures (calculated, machine-learned potential, ±0.03 eV/atom)

### Li4V3P8O29
Space group P1 (No. 1), 88 atoms in the conventional cell
Cell: a = 9.510 Å, b = 9.536 Å, c = 14.270 Å, α = 88.70 °, β = 89.37 °, γ = 60.10 °
Li: neighbours 3 to 5 O at 1.81–2.48 Å
V: neighbours 6 O at 1.75–2.03 Å
P: neighbours 4 O at 1.45–1.62 Å
O: neighbours 1 to 2 P at 1.45–1.62 Å, 0 to 2 Li at 1.81–2.48 Å, 0 to 1 V at 1.75–2.03 Å
Volume 560.8 Å³ per formula unit, formation energy -2.415 eV/atom

### Li5V3P8O29
Space group P1 (No. 1), 90 atoms in the conventional cell
Cell: a = 9.494 Å, b = 9.556 Å, c = 14.036 Å, α = 87.60 °, β = 88.95 °, γ = 60.60 °
Li: neighbours 4 to 5 O at 1.84–2.37 Å
V: neighbours 6 O at 1.74–2.03 Å
P: neighbours 4 O at 1.46–1.64 Å
O: neighbours 1 to 2 P at 1.46–1.64 Å, 0 to 3 Li at 1.84–2.37 Å, 0 to 1 V at 1.74–2.03 Å
Volume 554.2 Å³ per formula unit, formation energy -2.480 eV/atom

* * *

# Relaxed crystal structures (±3 kJ/mol per atom)

LiVP2O7
Space group P1 (No. 1), 11 atoms in the conventional cell
Cell: a = 4.479 Å, b = 5.151 Å, c = 5.220 Å, α = 102.75 °, β = 97.78 °, γ = 98.44 °
Li ×1 at 0.0343 0.2249 0.7250; neighbours 5 O at 2.05–2.35 Å
V ×1 at 0.9949 0.8777 0.1250; neighbours 6 O at 1.93–2.03 Å
P ×1 at 0.4079 0.7516 0.6726; neighbours 4 O at 1.50–1.60 Å
P ×1 at 0.5848 0.3338 0.2548; neighbours 4 O at 1.50–1.58 Å
O ×1 at 0.4837 0.4683 0.5251; neighbours 2 P at 1.58 Å
O ×1 at 0.7148 0.9268 0.8104; neighbours 1 P at 1.52 Å, 1 V at 2.01 Å, 1 Li at 2.11 Å
O ×1 at 0.2889 0.1814 0.0709; neighbours 1 P at 1.52 Å, 1 V at 1.99 Å, 1 Li at 2.08 Å
O ×1 at 0.2010 0.6549 0.8546; neighbours 1 P at 1.52 Å, 1 V at 2.03 Å, 1 Li at 2.15 Å
O ×1 at 0.8022 0.1559 0.3427; neighbours 1 P at 1.52 Å, 1 V at 2.00 Å, 1 Li at 2.05 Å
O ×1 at 0.2490 0.8835 0.4773; neighbours 1 P at 1.50 Å, 1 V at 2.02 Å, 1 Li at 2.35 Å
O ×1 at 0.7385 0.5464 0.1364; neighbours 1 P at 1.50 Å, 1 V at 1.93 Å
Volume 114.4 Å³ per formula unit, formation energy -2778 kJ/mol

Li4V3P8O29
Space group Cc (No. 9), 176 atoms in the conventional cell
Cell: a = 16.440 Å, b = 9.613 Å, c = 13.858 Å, β = 94.43 °
Li ×4 at 0.1191 0.2235 0.5709; neighbours 4 O at 1.86–2.06 Å
Li ×4 at 0.9661 0.2547 0.4288; neighbours 4 O at 1.88–2.02 Å
Li ×4 at 0.8866 0.2554 0.9433; neighbours 4 O at 1.87–2.12 Å
Li ×4 at 0.9890 0.9396 0.4979; neighbours 4 O at 1.87–2.06 Å
V ×4 at 0.2254 0.2443 0.7672; neighbours 6 O at 1.82–1.99 Å
V ×4 at 0.7823 0.2491 0.7263; neighbours 6 O at 1.78–2.01 Å
V ×4 at 0.0103 0.4132 0.2492; neighbours 6 O at 1.73–2.01 Å
P ×4 at 0.3631 0.4737 0.8245; neighbours 4 O at 1.48–1.59 Å
P ×4 at 0.1325 0.1931 0.3570; neighbours 4 O at 1.47–1.60 Å
P ×4 at 0.1646 0.5125 0.6278; neighbours 4 O at 1.46–1.62 Å
P ×4 at 0.0473 0.2830 0.8406; neighbours 4 O at 1.47–1.62 Å
P ×4 at 0.9565 0.2976 0.6496; neighbours 4 O at 1.48–1.58 Å
P ×4 at 0.8846 0.1874 0.1515; neighbours 4 O at 1.47–1.59 Å
P ×4 at 0.8454 0.5156 0.8638; neighbours 4 O at 1.47–1.60 Å
P ×4 at 0.6370 0.4608 0.6743; neighbours 4 O at 1.46–1.59 Å
O ×4 at 0.8863 0.8622 0.5510; neighbours 1 P at 1.47 Å, 2 Li at 1.87–2.03 Å
O ×4 at 0.3466 0.3705 0.3236; neighbours 1 P at 1.52 Å, 1 V at 2.01 Å, 1 Li at 2.12 Å
O ×4 at 0.3963 0.5571 0.2218; neighbours 2 P at 1.59 Å
O ×4 at 0.2818 0.3898 0.8237; neighbours 1 P at 1.56 Å, 1 V at 1.82 Å
O ×4 at 0.2442 0.4116 0.1665; neighbours 1 P at 1.56 Å, 1 V at 1.84 Å
O ×4 at 0.2065 0.2688 0.3215; neighbours 1 P at 1.53 Å, 1 V at 1.89 Å
O ×4 at 0.5671 0.5543 0.1034; neighbours 1 P at 1.46 Å, 1 Li at 1.87 Å
O ×4 at 0.1354 0.2356 0.8424; neighbours 1 P at 1.52 Å, 1 V at 1.88 Å
O ×4 at 0.1644 0.3667 0.6713; neighbours 1 P at 1.53 Å, 1 V at 1.99 Å, 1 Li at 2.06 Å
O ×4 at 0.1445 0.5198 0.5235; neighbours 1 P at 1.46 Å
O ×4 at 0.0966 0.4066 0.1850; neighbours 1 P at 1.62 Å, 1 V at 1.73 Å
O ×4 at 0.0566 0.2885 0.3446; neighbours 1 P at 1.55 Å, 1 V at 1.90 Å, 1 Li at 1.99 Å
O ×4 at 0.0040 0.2255 0.7398; neighbours 2 P at 1.58–1.62 Å
O ×4 at 0.0014 0.2282 0.9195; neighbours 1 P at 1.47 Å, 2 Li at 1.96 Å
O ×4 at 0.9984 0.2621 0.5620; neighbours 1 P at 1.48 Å, 2 Li at 1.88–2.01 Å
O ×4 at 0.0449 0.4419 0.8287; neighbours 1 P at 1.54 Å, 1 V at 1.84 Å
O ×4 at 0.9623 0.2764 0.1790; neighbours 1 P at 1.56 Å, 1 V at 1.78 Å
O ×4 at 0.4241 0.5710 0.4028; neighbours 1 P at 1.48 Å, 2 Li at 1.92–2.06 Å
O ×4 at 0.9551 0.4545 0.6712; neighbours 1 P at 1.54 Å, 1 V at 1.86 Å
O ×4 at 0.6134 0.4296 0.7811; neighbours 2 P at 1.59 Å
O ×4 at 0.8683 0.2423 0.6454; neighbours 1 P at 1.54 Å, 1 V at 1.87 Å
O ×4 at 0.9171 0.3963 0.3340; neighbours 1 P at 1.53 Å, 1 V at 2.01 Å, 1 Li at 2.02 Å
O ×4 at 0.8305 0.3957 0.7842; neighbours 1 P at 1.60 Å, 1 V at 1.78 Å
O ×4 at 0.8112 0.2676 0.1785; neighbours 1 P at 1.50 Å, 1 V at 1.95 Å
O ×4 at 0.8592 0.5553 0.4581; neighbours 1 P at 1.47 Å, 1 Li at 1.89 Å
O ×4 at 0.7074 0.3535 0.6583; neighbours 1 P at 1.58 Å, 1 V at 1.80 Å
O ×4 at 0.7689 0.3931 0.3522; neighbours 1 P at 1.53 Å, 1 V at 1.87 Å
O ×4 at 0.6734 0.3938 0.1786; neighbours 1 P at 1.52 Å, 1 V at 1.96 Å, 1 Li at 2.02 Å
O ×4 at 0.6418 0.3624 0.9557; neighbours 1 P at 1.47 Å, 1 Li at 1.86 Å
Volume 545.9 Å³ per formula unit, formation energy -10281 kJ/mol

Li4V2P3O12
Space group P-1 (No. 2), 42 atoms in the conventional cell
Cell: a = 8.274 Å, b = 8.310 Å, c = 8.992 Å, α = 90.46 °, β = 117.14 °, γ = 119.47 °
Li ×2 at 0.5609 0.8409 0.1434; neighbours 4 O at 1.92–2.11 Å
Li ×2 at 0.3098 0.2351 0.1419; neighbours 4 O at 1.91–2.05 Å
Li ×2 at 0.8768 0.5650 0.1076; neighbours 4 O at 1.91–2.02 Å
Li ×2 at 0.8088 0.2476 0.5800; neighbours 3 O at 1.95–2.00 Å
V ×2 at 0.1928 0.8520 0.0440; neighbours 6 O at 2.09–2.16 Å
V ×2 at 0.7933 0.6488 0.4386; neighbours 6 O at 1.91–2.09 Å
P ×2 at 0.7051 0.2585 0.2436; neighbours 4 O at 1.52–1.55 Å
P ×2 at 0.2969 0.5495 0.2586; neighbours 4 O at 1.51–1.55 Å
P ×2 at 0.9942 0.9585 0.2478; neighbours 4 O at 1.50–1.56 Å
O ×2 at 0.6246 0.3857 0.2634; neighbours 1 P at 1.55 Å, 1 Li at 1.93 Å, 1 V at 2.04 Å
O ×2 at 0.5329 0.0452 0.2002; neighbours 1 P at 1.52 Å, 1 Li at 1.92 Å, 1 V at 2.09 Å
O ×2 at 0.9094 0.3169 0.4177; neighbours 1 P at 1.52 Å, 1 Li at 1.95 Å, 1 V at 2.05 Å
O ×2 at 0.1545 0.3630 0.1032; neighbours 1 P at 1.55 Å, 2 Li at 1.93–1.96 Å, 1 V at 2.15 Å
O ×2 at 0.5241 0.6628 0.2818; neighbours 1 P at 1.54 Å, 1 Li at 1.94 Å, 1 V at 2.09 Å
O ×2 at 0.1969 0.6714 0.2153; neighbours 1 P at 1.55 Å, 2 Li at 1.98–2.02 Å, 1 V at 2.16 Å
O ×2 at 0.7883 0.9310 0.0895; neighbours 1 P at 1.54 Å, 2 Li at 1.95–2.05 Å, 1 V at 2.16 Å
O ×2 at 0.1682 0.0104 0.2047; neighbours 1 P at 1.52 Å, 1 Li at 1.91 Å, 1 V at 2.09 Å
O ×2 at 0.9197 0.8917 0.5935; neighbours 1 P at 1.50 Å, 1 V at 1.91 Å
O ×2 at 0.0751 0.2408 0.7145; neighbours 1 P at 1.56 Å, 2 Li at 2.00 Å, 1 V at 2.08 Å
O ×2 at 0.7462 0.2969 0.0925; neighbours 1 P at 1.54 Å, 2 Li at 1.91–2.11 Å, 1 V at 2.11 Å
O ×2 at 0.6900 0.4958 0.5755; neighbours 1 P at 1.51 Å, 1 V at 1.94 Å
Volume 228.5 Å³ per formula unit, formation energy -5280 kJ/mol